Relaxed crystal structures (computed, ±0.03 eV/atom)

Ba2MgDyNbO6
Space group P1 (No. 1), 11 atoms in the conventional cell
Cell: a = 5.893 Å, b = 5.899 Å, c = 6.056 Å, α = 68.27 °, β = 87.89 °, γ = 61.24 °
Ba ×1 at 0.1984 0.6059 0.6023
Ba ×1 at 0.8075 0.4591 0.2630
Dy ×1 at 0.5456 0.9188 0.6163
Mg ×1 at 0.4436 0.1845 0.1013
Nb ×1 at 0.0040 0.0062 0.9934
O ×1 at 0.6309 0.0854 0.8450
O ×1 at 0.2240 0.5296 0.1503
O ×1 at 0.7881 0.4848 0.8113
O ×1 at 0.1537 0.0390 0.6885
O ×1 at 0.3027 0.9372 0.2482
O ×1 at 0.7765 0.9892 0.3159
Volume 168.8 Å³ per formula unit, formation energy -2.818 eV/atom

Ba2MgDySbO6
Space group Cm (No. 8), 22 atoms in the conventional cell
Cell: a = 11.183 Å, b = 6.054 Å, c = 7.316 Å, β = 128.78 °
Ba ×2 at 0.2521 0.5000 0.2533
Ba ×2 at 0.8325 0.5000 0.9611
Dy ×2 at 0.4666 0.5000 0.9265
Mg ×2 at 0.2028 0.0000 0.3994
Sb ×2 at 0.5150 0.0000 0.5827
O ×2 at 0.7294 0.0000 0.8669
O ×4 at 0.4097 0.2211 0.6491
O ×4 at 0.5453 0.7354 0.2171
O ×2 at 0.2175 0.0000 0.1432
Volume 193.1 Å³ per formula unit, formation energy -2.657 eV/atom

Ba2MgDySbO6
Space group P1 (No. 1), 11 atoms in the conventional cell
Cell: a = 5.925 Å, b = 5.981 Å, c = 6.899 Å, α = 66.24 °, β = 65.69 °, γ = 61.51 °
Ba ×1 at 0.2119 0.1488 0.3827
Ba ×1 at 0.8233 0.7110 0.7570
Dy ×1 at 0.0214 0.9900 0.0007
Mg ×1 at 0.4659 0.3911 0.8589
Sb ×1 at 0.5347 0.5164 0.3360
O ×1 at 0.1792 0.2690 0.9614
O ×1 at 0.1624 0.7462 0.3342
O ×1 at 0.8337 0.1982 0.7288
O ×1 at 0.5952 0.3534 0.1141
O ×1 at 0.7014 0.7718 0.1659
O ×1 at 0.3408 0.7739 0.7535
Volume 189.2 Å³ per formula unit, formation energy -2.822 eV/atom

---

### Ba2MgDySbO6
Space group P1 (No. 1), 11 atoms in the conventional cell
Cell: a = 5.705 Å, b = 5.818 Å, c = 6.410 Å, α = 113.87 °, β = 92.57 °, γ = 103.31 °
Ba ×1 at 0.1274 0.8178 0.3505; neighbours 7 O at 2.57–3.62 Å
Ba ×1 at 0.7286 0.3282 0.5409; neighbours 8 O at 2.60–3.55 Å
Dy ×1 at 0.0091 0.0126 0.9026; neighbours 6 O at 2.18–2.44 Å
Mg ×1 at 0.4790 0.8869 0.8329; neighbours 5 O at 1.96–2.26 Å
Sb ×1 at 0.5234 0.4673 0.0865; neighbours 4 O at 1.96–2.31 Å
O ×1 at 0.8185 0.3483 0.1001; neighbours 1 Sb at 1.97 Å, 1 Dy at 2.39 Å, 3 Ba at 2.67–3.55 Å
O ×1 at 0.7108 0.7349 0.9709; neighbours 1 Sb at 2.09 Å, 1 Mg at 2.09 Å, 1 Dy at 2.25 Å, 2 Ba at 2.84–3.13 Å
O ×1 at 0.3525 0.1069 0.1512; neighbours 1 Mg at 2.18 Å, 1 Dy at 2.28 Å, 1 Sb at 2.31 Å, 2 Ba at 2.65–2.85 Å
O ×1 at 0.7392 0.9095 0.6060; neighbours 1 Mg at 2.14 Å, 1 Dy at 2.18 Å, 4 Ba at 2.65–3.62 Å
O ×1 at 0.1456 0.6807 0.6837; neighbours 1 Mg at 1.96 Å, 1 Dy at 2.21 Å, 2 Ba at 2.57–2.60 Å
O ×1 at 0.3659 0.2070 0.7747; neighbours 1 Sb at 1.96 Å, 1 Mg at 2.26 Å, 1 Dy at 2.44 Å, 2 Ba at 2.74–2.76 Å
Volume 187.0 Å³ per formula unit, formation energy -2.735 eV/atom

---

### BaNdDyMnO6
Space group F-43m (No. 216), 40 atoms in the conventional cell
Cell: a = 8.089 Å
Ba ×4 at 0.5000 0.5000 0.0000; neighbours 12 O at 2.86 Å
Nd ×4 at 0.5000 0.5000 0.5000; neighbours 12 O at 2.86 Å
Dy ×4 at 0.7500 0.7500 0.2500; neighbours 6 O at 2.16 Å
Mn ×4 at 0.2500 0.2500 0.7500; neighbours 6 O at 1.88 Å
O ×24 at 0.0173 0.2500 0.7500; neighbours 1 Mn at 1.88 Å, 1 Dy at 2.16 Å, 2 Nd at 2.86 Å, 2 Ba at 2.86 Å
Volume 132.3 Å³ per formula unit, formation energy -3.040 eV/atom

---

### BaDyMn4O12
Space group P4/mmm (No. 123), 18 atoms in the conventional cell
Cell: a = 5.291 Å, c = 7.442 Å
Ba ×1 at 0.0000 0.0000 0.0000; neighbours 12 O at 2.65–2.81 Å
Dy ×1 at 0.5000 0.5000 0.5000; neighbours 12 O at 2.47–2.65 Å
Mn ×4 at 0.5000 0.0000 0.7530; neighbours 6 O at 1.84–1.88 Å
O ×8 at 0.7398 0.7398 0.7275; neighbours 2 Mn at 1.88 Å, 1 Dy at 2.47 Å, 1 Ba at 2.81 Å
O ×2 at 0.5000 0.0000 0.5000; neighbours 2 Mn at 1.88 Å, 2 Dy at 2.65 Å
O ×2 at 0.5000 0.0000 0.0000; neighbours 2 Mn at 1.84 Å, 2 Ba at 2.65 Å
Volume 208.3 Å³ per formula unit, formation energy -1.831 eV/atom

---

### NaBaDyWO6
Space group F-43m (No. 216), 40 atoms in the conventional cell
Cell: a = 8.280 Å
Ba ×4 at 0.2500 0.7500 0.2500; neighbours 12 O at 2.93 Å
Na ×4 at 0.7500 0.2500 0.7500; neighbours 12 O at 2.93 Å
Dy ×4 at 0.0000 0.5000 0.5000; neighbours 6 O at 2.22 Å
W ×4 at 0.0000 0.5000 0.0000; neighbours 6 O at 1.92 Å
O ×24 at 0.7685 0.5000 0.0000; neighbours 1 W at 1.92 Å, 1 Dy at 2.22 Å, 2 Na at 2.93 Å, 2 Ba at 2.93 Å
Volume 141.9 Å³ per formula unit, formation energy -2.931 eV/atom

---

### Ba2DyNbO6
Space group Pn-3 (No. 201), 40 atoms in the conventional cell, origin choice 2
Cell: a = 8.426 Å
Ba ×2 at 0.2500 0.2500 0.2500; neighbours 12 O at 2.98 Å
Ba ×6 at 0.7500 0.7500 0.2500; neighbours 12 O at 2.89–3.07 Å
Dy ×4 at 0.5000 0.5000 0.5000; neighbours 6 O at 2.23 Å
Nb ×4 at 0.0000 0.0000 0.0000; neighbours 6 O at 1.99 Å
O ×24 at 0.9924 0.0079 0.2356; neighbours 1 Nb at 1.99 Å, 1 Dy at 2.23 Å, 4 Ba at 2.89–3.07 Å
Volume 149.6 Å³ per formula unit, formation energy -3.437 eV/atom

---

### Ba2DyNbO6
Space group Fm-3m (No. 225), 40 atoms in the conventional cell
Cell: a = 8.428 Å
Ba ×8 at 0.2500 0.2500 0.2500; neighbours 12 O at 2.98 Å
Dy ×4 at 0.0000 0.5000 0.0000; neighbours 6 O at 2.23 Å
Nb ×4 at 0.5000 0.5000 0.0000; neighbours 6 O at 1.99 Å
O ×24 at 0.0000 0.0000 0.7643; neighbours 1 Nb at 1.99 Å, 1 Dy at 2.23 Å, 4 Ba at 2.98 Å
Volume 149.7 Å³ per formula unit, formation energy -3.436 eV/atom

---

### BaDySnNbO6
Space group P1 (No. 1), 40 atoms in the conventional cell
Cell: a = 8.392 Å, b = 8.433 Å, c = 8.442 Å, α = 88.64 °, β = 88.64 °, γ = 89.29 °
Ba ×1 at 0.9901 0.0014 0.9994; neighbours 12 O at 2.68–3.40 Å
Ba ×1 at 0.5026 0.5063 0.5020; neighbours 12 O at 2.71–3.38 Å
Ba ×1 at 0.5089 0.5091 0.0052; neighbours 12 O at 2.68–3.40 Å
Ba ×1 at 0.9904 0.5118 0.9995; neighbours 12 O at 2.69–3.43 Å
Dy ×1 at 0.7432 0.7731 0.7367; neighbours 6 O at 2.21–2.37 Å
Dy ×1 at 0.2287 0.7431 0.2632; neighbours 6 O at 2.19–2.34 Å
Dy ×1 at 0.7470 0.2438 0.2563; neighbours 6 O at 2.20–2.33 Å
Dy ×1 at 0.2697 0.2391 0.7582; neighbours 6 O at 2.22–2.32 Å
Nb ×1 at 0.2531 0.2563 0.2439; neighbours 6 O at 1.88–2.18 Å
Nb ×1 at 0.7489 0.2541 0.7557; neighbours 6 O at 1.89–2.18 Å
Nb ×1 at 0.2544 0.7535 0.7610; neighbours 6 O at 1.88–2.16 Å
Nb ×1 at 0.7501 0.7409 0.2512; neighbours 6 O at 1.87–2.15 Å
Sn ×1 at 0.0078 0.5117 0.5834; neighbours 4 O at 2.19–2.39 Å
Sn ×1 at 0.4295 0.9908 0.4696; neighbours 3 O at 2.16–2.24 Å
Sn ×1 at 0.9971 0.0872 0.5146; neighbours 5 O at 2.22–2.85 Å
Sn ×1 at 0.5148 0.9522 0.0602; neighbours 4 O at 2.13–2.61 Å
O ×1 at 0.2262 0.2595 0.0199; neighbours 1 Nb at 1.91 Å, 1 Dy at 2.24 Å, 3 Ba at 2.89–3.19 Å
O ×1 at 0.7842 0.2722 0.9826; neighbours 1 Nb at 1.95 Å, 1 Dy at 2.33 Å, 3 Ba at 2.69–3.04 Å
O ×1 at 0.2377 0.7198 0.9876; neighbours 1 Nb at 1.93 Å, 1 Dy at 2.34 Å, 3 Ba at 2.73–3.14 Å
O ×1 at 0.7417 0.7466 0.9974; neighbours 1 Nb at 2.15 Å, 1 Dy at 2.21 Å, 1 Sn at 2.61 Å, 3 Ba at 2.81–3.01 Å
O ×1 at 0.0190 0.2049 0.2716; neighbours 1 Nb at 2.02 Å, 1 Sn at 2.26 Å, 1 Dy at 2.31 Å, 2 Ba at 2.92–3.43 Å
O ×1 at 0.9730 0.7667 0.2203; neighbours 1 Nb at 1.90 Å, 1 Dy at 2.19 Å, 2 Ba at 2.69–2.88 Å
O ×1 at 0.0060 0.2560 0.7118; neighbours 1 Nb at 2.18 Å, 2 Sn at 2.22–2.39 Å, 1 Dy at 2.26 Å, 2 Ba at 3.20–3.29 Å
O ×1 at 0.0160 0.7279 0.7395; neighbours 1 Nb at 2.03 Å, 1 Sn at 2.28 Å, 1 Dy at 2.32 Å, 2 Ba at 2.83–3.22 Å
O ×1 at 0.3082 0.0035 0.2418; neighbours 1 Nb at 2.18 Å, 2 Sn at 2.20–2.33 Å, 1 Dy at 2.30 Å, 1 Ba at 3.40 Å
O ×1 at 0.2379 0.9762 0.7712; neighbours 1 Nb at 1.88 Å, 1 Dy at 2.24 Å, 1 Ba at 2.81 Å
O ×1 at 0.7120 0.9843 0.2107; neighbours 1 Nb at 2.09 Å, 1 Sn at 2.13 Å, 1 Dy at 2.25 Å, 1 Ba at 2.91 Å
O ×1 at 0.7756 0.0313 0.7697; neighbours 1 Nb at 1.89 Å, 1 Dy at 2.22 Å, 1 Ba at 2.68 Å, 1 Sn at 2.85 Å
O ×1 at 0.2556 0.1940 0.4887; neighbours 1 Nb at 2.12 Å, 2 Sn at 2.24–2.36 Å, 1 Dy at 2.32 Å, 1 Ba at 3.38 Å
O ×1 at 0.7680 0.2461 0.5159; neighbours 1 Nb at 2.03 Å, 1 Dy at 2.20 Å, 1 Sn at 2.33 Å, 1 Ba at 3.11 Å
O ×1 at 0.2870 0.7818 0.5119; neighbours 1 Nb at 2.12 Å, 1 Sn at 2.16 Å, 1 Dy at 2.20 Å, 1 Ba at 2.93 Å
O ×1 at 0.7181 0.7427 0.4707; neighbours 1 Nb at 1.87 Å, 1 Dy at 2.28 Å, 1 Ba at 2.71 Å
O ×1 at 0.4835 0.2710 0.2488; neighbours 1 Nb at 1.94 Å, 1 Dy at 2.22 Å, 2 Ba at 2.85–2.96 Å
O ×1 at 0.5007 0.7444 0.2167; neighbours 1 Nb at 2.12 Å, 1 Sn at 2.17 Å, 1 Dy at 2.31 Å, 2 Ba at 2.70–3.10 Å
O ×1 at 0.5275 0.2968 0.7549; neighbours 1 Nb at 1.89 Å, 1 Dy at 2.22 Å, 2 Ba at 2.75–2.80 Å
O ×1 at 0.4812 0.7088 0.7553; neighbours 1 Nb at 1.94 Å, 1 Dy at 2.27 Å, 2 Ba at 2.68–2.77 Å
O ×1 at 0.2411 0.4781 0.2653; neighbours 1 Nb at 1.88 Å, 1 Dy at 2.24 Å, 3 Ba at 3.02–3.12 Å
O ×1 at 0.2305 0.5029 0.7197; neighbours 1 Nb at 2.16 Å, 1 Sn at 2.22 Å, 1 Dy at 2.26 Å, 3 Ba at 2.90–3.40 Å
O ×1 at 0.7412 0.5141 0.2349; neighbours 1 Nb at 1.92 Å, 1 Dy at 2.28 Å, 3 Ba at 2.78–2.98 Å
O ×1 at 0.7917 0.4962 0.7332; neighbours 1 Nb at 2.08 Å, 1 Sn at 2.19 Å, 1 Dy at 2.37 Å, 3 Ba at 2.84–3.27 Å
Volume 149.3 Å³ per formula unit, formation energy -2.977 eV/atom

---

### BaDySnNbO6
Space group F-43m (No. 216), 40 atoms in the conventional cell
Cell: a = 8.373 Å
Ba ×4 at 0.5000 0.5000 0.5000; neighbours 12 O at 2.96 Å
Dy ×4 at 0.2500 0.2500 0.7500; neighbours 6 O at 2.21 Å
Nb ×4 at 0.2500 0.7500 0.7500; neighbours 6 O at 1.98 Å
Sn ×4 at 0.0000 0.0000 0.0000
O ×24 at 0.2500 0.7500 0.5140; neighbours 1 Nb at 1.98 Å, 1 Dy at 2.21 Å, 2 Ba at 2.96 Å
Volume 146.8 Å³ per formula unit, formation energy -2.861 eV/atom